## Relaxed crystal structures (computed, machine-learned potential, ±6 kJ/mol per atom)

### KMgNbO3
Space group Cm (No. 8), 12 atoms in the conventional cell
Cell: a = 16.648 Å, b = 3.778 Å, c = 3.778 Å, β = 102.89 °
K ×2 at 0.1648 0.0000 0.8340; neighbours 4 O at 2.92 Å
Mg ×2 at 0.9506 0.5000 0.1158; neighbours 4 O at 2.07 Å
Nb ×2 at 0.8473 0.0000 0.5142; neighbours 5 O at 1.79–2.07 Å
O ×2 at 0.7372 0.0000 0.4060; neighbours 1 Nb at 1.79 Å, 4 K at 2.92 Å
O ×2 at 0.8990 0.5000 0.5649; neighbours 2 Mg at 2.07 Å, 2 Nb at 2.07 Å
O ×2 at 0.8990 0.0000 0.0650; neighbours 2 Mg at 2.07 Å, 2 Nb at 2.07 Å
Volume 115.8 Å³ per formula unit, formation energy -1267 kJ/mol

### LiZn2V3O8
Space group C2/c (No. 15), 56 atoms in the conventional cell
Cell: a = 10.175 Å, b = 5.833 Å, c = 10.192 Å, β = 109.79 °
Li ×4 at 0.0000 0.7619 0.7500; neighbours 6 O at 2.03–2.10 Å
V ×4 at 0.5000 0.5000 0.5000; neighbours 6 O at 1.88–1.99 Å
V ×4 at 0.2500 0.7500 0.0000; neighbours 6 O at 1.88–1.99 Å
V ×4 at 0.5000 0.0000 0.5000; neighbours 6 O at 1.97–2.05 Å
Zn ×8 at 0.3103 0.2491 0.1817; neighbours 4 O at 1.94–1.97 Å
O ×8 at 0.1248 0.7571 0.1135; neighbours 1 Zn at 1.97 Å, 3 V at 1.99–2.05 Å
O ×8 at 0.3942 0.2610 0.8916; neighbours 2 V at 1.88–1.97 Å, 1 Zn at 1.96 Å, 1 Li at 2.07 Å
O ×8 at 0.3716 0.9739 0.1085; neighbours 2 V at 1.88–1.98 Å, 1 Zn at 1.96 Å, 1 Li at 2.10 Å
O ×8 at 0.3757 0.4848 0.6086; neighbours 1 Zn at 1.94 Å, 2 V at 1.94 Å, 1 Li at 2.03 Å
Volume 142.3 Å³ per formula unit, formation energy -3154 kJ/mol

### BaZrP2O8
Space group C2/m (No. 12), 24 atoms in the conventional cell
Cell: a = 8.475 Å, b = 5.305 Å, c = 7.867 Å, β = 93.47 °
Ba ×2 at 0.5000 0.5000 0.0000; neighbours 10 O at 2.80–3.17 Å
Zr ×2 at 0.0000 0.0000 0.5000; neighbours 6 O at 2.02–2.09 Å
P ×4 at 0.8652 0.5000 0.7207; neighbours 4 O at 1.51–1.55 Å
O ×4 at 0.1879 0.5000 0.1001; neighbours 1 P at 1.51 Å, 3 Ba at 2.81–3.17 Å
O ×8 at 0.9672 0.2639 0.6918; neighbours 1 P at 1.55 Å, 1 Zr at 2.09 Å, 1 Ba at 2.80 Å
O ×4 at 0.7307 0.5000 0.5821; neighbours 1 P at 1.53 Å, 1 Zr at 2.02 Å
Volume 176.5 Å³ per formula unit, formation energy -3690 kJ/mol

### ScHg
Space group Pm-3m (No. 221), 2 atoms in the conventional cell
Cell: a = 3.468 Å
Sc ×1 at 0.5000 0.5000 0.5000; neighbours 8 Hg at 3.00 Å, 6 Sc at 3.47 Å
Hg ×1 at 0.0000 0.0000 0.0000; neighbours 8 Sc at 3.00 Å
Volume 41.7 Å³ per formula unit, formation energy -112 kJ/mol

### PuPb3
Space group Pm-3m (No. 221), 4 atoms in the conventional cell
Cell: a = 4.776 Å
Pu ×1 at 0.5000 0.5000 0.5000; neighbours 12 Pb at 3.38 Å
Pb ×3 at 0.5000 0.0000 0.0000; neighbours 4 Pu at 3.38 Å, 8 Pb at 3.38 Å
Volume 109.0 Å³ per formula unit, formation energy -139 kJ/mol

### Na4PbGe2S6
Space group C2 (No. 5), 26 atoms in the conventional cell
Cell: a = 6.772 Å, b = 11.687 Å, c = 7.674 Å, β = 107.00 °
Na ×2 at 0.5000 0.3221 0.0000; neighbours 6 S at 2.84–2.93 Å
Na ×2 at 0.5000 0.6785 0.0000; neighbours 6 S at 2.85–2.92 Å
Na ×2 at 0.5000 0.9987 0.0000; neighbours 6 S at 2.84–2.99 Å
Na ×2 at 0.5000 0.1660 0.5000; neighbours 6 S at 2.96 Å
Ge ×4 at 0.9477 0.0001 0.3374; neighbours 3 S at 2.21 Å, 1 Ge at 2.39 Å
Pb ×2 at 0.5000 0.8353 0.5000; neighbours 6 S at 2.98–3.00 Å
S ×4 at 0.7622 0.8426 0.2480; neighbours 1 Ge at 2.22 Å, 4 Na at 2.84–2.96 Å, 1 Pb at 2.98 Å
S ×4 at 0.7583 0.1560 0.2468; neighbours 1 Ge at 2.22 Å, 4 Na at 2.84–2.97 Å, 1 Pb at 3.00 Å
S ×4 at 0.2282 0.0010 0.2450; neighbours 1 Ge at 2.21 Å, 4 Na at 2.92–2.99 Å, 1 Pb at 2.98 Å
Volume 290.4 Å³ per formula unit, formation energy -1238 kJ/mol

### V2O5
Space group P1 (No. 1), 105 atoms in the conventional cell
Cell: a = 10.914 Å, b = 12.441 Å, c = 12.483 Å, α = 82.91 °, β = 85.54 °, γ = 88.14 °
V: neighbours 4 to 7 O at 1.57–2.73 Å, 0 to 3 V at 2.67–2.87 Å
O: neighbours 1 to 3 V at 1.57–2.73 Å, 0 to 1 O at 1.38–1.44 Å
Volume 111.8 Å³ per formula unit, formation energy -1434 kJ/mol

### PbMoSeO6
Space group P-1 (No. 2), 36 atoms in the conventional cell
Cell: a = 6.866 Å, b = 7.193 Å, c = 10.814 Å, α = 99.75 °, β = 99.87 °, γ = 90.10 °
Mo ×2 at 0.1575 0.9508 0.8017; neighbours 6 O at 1.70–2.25 Å
Mo ×2 at 0.1570 0.4478 0.7975; neighbours 6 O at 1.70–2.23 Å
Pb ×2 at 0.7558 0.8633 0.5052; neighbours 8 O at 2.38–2.95 Å
Pb ×2 at 0.6421 0.7089 0.8401; neighbours 8 O at 2.47–2.71 Å
Se ×2 at 0.2902 0.6389 0.5321; neighbours 3 O at 1.70–1.72 Å
Se ×2 at 0.6107 0.1922 0.7847; neighbours 3 O at 1.70 Å
O ×2 at 0.1684 0.0500 0.9570; neighbours 1 Mo at 1.70 Å, 1 Pb at 2.69 Å
O ×2 at 0.9072 0.8847 0.7564; neighbours 1 Mo at 1.75 Å, 2 Pb at 2.58–2.72 Å
O ×2 at 0.1393 0.1812 0.7263; neighbours 2 Mo at 1.94–1.96 Å, 1 Pb at 2.69 Å
O ×2 at 0.2646 0.7099 0.8244; neighbours 2 Mo at 1.92–1.98 Å, 1 Pb at 2.57 Å
O ×2 at 0.1831 0.8376 0.5980; neighbours 1 Se at 1.71 Å, 1 Mo at 2.25 Å, 2 Pb at 2.65–2.95 Å
O ×2 at 0.4757 0.0219 0.8264; neighbours 1 Se at 1.70 Å, 1 Mo at 2.20 Å, 1 Pb at 2.54 Å
O ×2 at 0.1790 0.4359 0.9552; neighbours 1 Mo at 1.70 Å, 1 Pb at 2.71 Å
O ×2 at 0.9111 0.4967 0.7561; neighbours 1 Mo at 1.72 Å, 1 Pb at 2.58 Å
O ×2 at 0.2068 0.4653 0.6031; neighbours 1 Se at 1.72 Å, 1 Mo at 2.21 Å, 1 Pb at 2.49 Å
O ×2 at 0.4791 0.3897 0.8136; neighbours 1 Se at 1.70 Å, 1 Mo at 2.23 Å, 1 Pb at 2.50 Å
O ×2 at 0.5292 0.6753 0.6076; neighbours 1 Se at 1.70 Å, 2 Pb at 2.47–2.56 Å
O ×2 at 0.5621 0.1350 0.6230; neighbours 1 Se at 1.70 Å, 2 Pb at 2.38–2.64 Å
Volume 129.6 Å³ per formula unit, formation energy -1327 kJ/mol

* * *

## Relaxed crystal structures (±0.05 eV per atom)

### K2Na2Nd4Nb2O13
Space group C2/c (No. 15), 92 atoms in the conventional cell
Cell: a = 24.195 Å, b = 5.691 Å, c = 11.265 Å, β = 116.72 °
K ×8 at 0.7507 0.5493 0.3671
Na ×8 at 0.6592 0.5347 0.0242
Nd ×8 at 0.9364 0.5427 0.5503
Nd ×8 at 0.5637 0.5345 0.1747
Nb ×8 at 0.8475 0.5318 0.2163
O ×8 at 0.8666 0.7706 0.3573
O ×8 at 0.8644 0.7252 0.6229
O ×8 at 0.6319 0.8082 0.1401
O ×8 at 0.7637 0.5609 0.1228
O ×4 at 0.5000 0.7418 0.2500
O ×8 at 0.8962 0.2704 0.6571
O ×8 at 0.5010 0.2512 0.4769
Volume 346.4 Å³ per formula unit, formation energy -71.66 eV per formula unit

### DyZrSb
Space group I4/mmm (No. 139), 12 atoms in the conventional cell
Cell: a = 4.253 Å, c = 16.361 Å
Dy ×4 at 0.5000 0.5000 0.1757
Zr ×4 at 0.5000 0.0000 0.5000
Sb ×4 at 0.0000 0.0000 0.1328
Volume 74.0 Å³ per formula unit, formation energy -2.87 eV per formula unit

### TaOF3
Space group P1 (No. 1), 25 atoms in the conventional cell
Cell: a = 4.010 Å, b = 4.955 Å, c = 17.686 Å, α = 88.46 °, β = 89.92 °, γ = 66.24 °
Ta ×1 at 0.0030 0.9722 0.9599
Ta ×1 at 0.2755 0.5485 0.1696
Ta ×1 at 0.4686 0.1635 0.3699
Ta ×1 at 0.6649 0.7674 0.5693
Ta ×1 at 0.8674 0.3757 0.7690
O ×1 at 0.3598 0.3801 0.2611
O ×1 at 0.5581 0.9832 0.4604
O ×1 at 0.7546 0.5873 0.6600
O ×1 at 0.9479 0.1899 0.8592
O ×1 at 0.5616 0.9685 0.9601
F ×1 at 0.6404 0.8277 0.3103
F ×1 at 0.8370 0.4308 0.5099
F ×1 at 0.2532 0.6140 0.9095
F ×1 at 0.1698 0.7548 0.0608
F ×1 at 0.7652 0.5734 0.1601
F ×1 at 0.9597 0.1826 0.3601
F ×1 at 0.1564 0.7863 0.5597
F ×1 at 0.3573 0.3925 0.7588
F ×1 at 0.0868 0.9450 0.1977
F ×1 at 0.2761 0.5553 0.4014
F ×1 at 0.6723 0.7670 0.7988
F ×1 at 0.4732 0.1593 0.6007
F ×1 at 0.8999 0.3254 0.0111
F ×1 at 0.4564 0.2100 0.1132
F ×1 at 0.0347 0.0393 0.7095
Volume 64.3 Å³ per formula unit, formation energy -16.08 eV per formula unit

### Cu3Bi2S3Br2
Space group P2_1/c (No. 14), 40 atoms in the conventional cell
Cell: a = 3.763 Å, b = 29.614 Å, c = 8.172 Å, β = 90.55 °
Cu ×4 at 0.0166 0.2812 0.7957
Cu ×4 at 0.5008 0.3948 0.0468
Cu ×4 at 0.5013 0.2323 0.6148
Bi ×4 at 0.0032 0.3500 0.4476
Bi ×4 at 0.9908 0.4945 0.7707
S ×4 at 0.9992 0.2631 0.5180
S ×4 at 0.0004 0.4374 0.0221
S ×4 at 0.4994 0.3361 0.2264
Br ×4 at 0.5049 0.4372 0.4754
Br ×4 at 0.5106 0.3416 0.7906
Volume 227.6 Å³ per formula unit, formation energy -3.99 eV per formula unit